# Polymorphs of CaAl2Si2O10 (calculated, machine-learned potential, ±10 kJ/mol)

a) Cmcm, 155.4 Å³ per formula unit, energy above the lowest 239.2 kJ/mol; a = 6.054 Å, b = 7.877 Å, c = 13.036 Å
   Ca: 8 O at 2.35–3.06 Å
   Al: 6 O at 1.83–2.05 Å
   Si: 4 O at 1.60–1.65 Å
   O: 0 to 2 Si at 1.60–1.65 Å, 0 to 1 Ca at 2.35–3.06 Å, 0 to 2 Al at 1.83–2.05 Å, 0 to 1 O at 1.52 Å
b) P2_12_12_1, 218.3 Å³ per formula unit, energy above the lowest 0.0 kJ/mol; a = 8.920 Å, b = 13.897 Å, c = 14.087 Å
   Ca: 5 to 6 O at 2.27–3.14 Å
   Al: 4 O at 1.70–1.80 Å
   Si: 4 O at 1.58–1.68 Å
   O: 0 to 1 Si at 1.58–1.68 Å, 0 to 1 Al at 1.70–1.80 Å, 0 to 1 Ca at 2.27–3.14 Å, 0 to 1 O at 1.20 Å
c) Cmcm, 163.8 Å³ per formula unit, energy above the lowest 346.3 kJ/mol; a = 5.823 Å, b = 8.770 Å, c = 12.831 Å
   Ca: 8 O at 2.36–2.92 Å
   Al: 6 O at 1.85–1.96 Å
   Si: 4 O at 1.61–1.65 Å
   O: 0 to 2 Si at 1.61–1.65 Å, 0 to 1 Ca at 2.36–2.92 Å, 0 to 2 Al at 1.85–1.96 Å
d) P2_1/m, 163.8 Å³ per formula unit, energy above the lowest 346.2 kJ/mol; a = 5.263 Å, b = 12.830 Å, c = 5.264 Å, β = 112.9 °
   Ca: 8 O at 2.36–2.92 Å
   Al: 6 O at 1.85–1.96 Å
   Si: 4 O at 1.61–1.65 Å
   O: 0 to 2 Si at 1.61–1.65 Å, 0 to 1 Ca at 2.36–2.92 Å, 0 to 2 Al at 1.85–1.96 Å

---

# Polymorphs of CaAl2Si2O8 (±7 meV/atom)

1) P-1, 165.9 Å³ per formula unit, relative energy 4 meV/atom
   Ca: 7 O at 2.29–3.10 Å
   Al: 4 O at 1.69–1.77 Å
   Si: 4 O at 1.58–1.65 Å
   O: 1 Si at 1.58–1.65 Å, 1 Al at 1.69–1.77 Å, 0 to 2 Ca at 2.29–3.10 Å
2) P-1, 168.6 Å³ per formula unit, relative energy 21 meV/atom
   Ca: 6 O at 2.30–2.85 Å
   Al: 4 O at 1.70–1.78 Å
   Si: 4 O at 1.58–1.64 Å
   O: 0 to 2 Si at 1.58–1.64 Å, 0 to 2 Al at 1.70–1.78 Å, 0 to 1 Ca at 2.30–2.85 Å
3) P-3c1, 165.0 Å³ per formula unit, relative energy 0 meV/atom
   Ca: 6 O at 2.42 Å
   Al: 4 O at 1.70–1.76 Å
   Si: 4 O at 1.58–1.64 Å
   O: 1 Si at 1.58–1.64 Å, 1 Al at 1.70–1.76 Å, 0 to 1 Ca at 2.42 Å
4) P-1, 165.4 Å³ per formula unit, relative energy 5 meV/atom
   Ca: 7 O at 2.28–2.79 Å
   Al: 4 O at 1.70–1.77 Å
   Si: 4 O at 1.58–1.65 Å
   O: 1 Si at 1.58–1.65 Å, 1 Al at 1.70–1.77 Å, 0 to 2 Ca at 2.28–2.79 Å

---

# Polymorphs of CaAl2Si3O10 (±2 kcal/mol)

a) Cc, 293.2 Å³ per formula unit, energy above the lowest 74.6 kcal/mol
   Ca: 7 O at 2.34–2.99 Å
   Al: 4 O at 1.69–1.90 Å
   Si: 4 O at 1.55–1.69 Å, 0 to 1 Si at 2.36 Å
   O: 1 to 2 Si at 1.55–1.69 Å, 0 to 2 Al at 1.69–1.90 Å, 0 to 2 Ca at 2.34–2.99 Å

b) Cc, 225.0 Å³ per formula unit, energy above the lowest 0.0 kcal/mol
   Ca: 8 O at 2.41–2.96 Å
   Al: 4 O at 1.72–1.78 Å
   Si: 4 O at 1.56–1.67 Å
   O: 1 to 2 Si at 1.56–1.67 Å, 0 to 1 Al at 1.72–1.78 Å, 0 to 1 Ca at 2.41–2.96 Å

---

# Polymorphs of CaAl2SiO6 (±6 kJ/mol)

a) Cc, 104.2 Å³ per formula unit, energy above the lowest 35.7 kJ/mol; a = 9.593 Å, b = 8.604 Å, c = 5.249 Å, β = 105.9 °
   Ca: 8 O at 2.36–2.67 Å
   Al: 4 to 6 O at 1.72–2.05 Å
   Si: 4 O at 1.59–1.66 Å
   O: 0 to 3 Al at 1.72–2.05 Å, 1 to 2 Ca at 2.36–2.67 Å, 0 to 2 Si at 1.59–1.66 Å
b) C2, 104.2 Å³ per formula unit, energy above the lowest 0.0 kJ/mol; a = 9.568 Å, b = 8.605 Å, c = 5.261 Å, β = 105.9 °
   Ca: 8 O at 2.37–2.53 Å
   Al: 4 to 6 O at 1.71–2.02 Å
   Si: 4 O at 1.61–1.64 Å
   O: 1 to 3 Al at 1.71–2.02 Å, 1 to 2 Ca at 2.37–2.53 Å, 0 to 1 Si at 1.61–1.64 Å
c) P1, 104.4 Å³ per formula unit, energy above the lowest 18.1 kJ/mol; a = 5.256 Å, b = 8.619 Å, c = 9.578 Å, α = 90.1 °, β = 105.8 °, γ = 90.2 °
   Ca: 8 O at 2.32–2.74 Å
   Al: 4 to 6 O at 1.71–2.14 Å
   Si: 4 O at 1.59–1.66 Å
   O: 0 to 3 Al at 1.71–2.14 Å, 1 to 2 Ca at 2.32–2.74 Å, 0 to 2 Si at 1.59–1.66 Å
d) P2_1/c, 104.8 Å³ per formula unit, energy above the lowest 36.3 kJ/mol; a = 9.567 Å, b = 8.642 Å, c = 5.260 Å, β = 105.4 °
   Ca: 8 O at 2.32–2.83 Å
   Al: 4 to 6 O at 1.72–2.09 Å
   Si: 4 O at 1.60–1.66 Å
   O: 0 to 3 Al at 1.72–2.09 Å, 1 to 2 Ca at 2.32–2.83 Å, 0 to 2 Si at 1.60–1.66 Å